# Crystal structures (calculated, from a machine-learned potential, ±3 kJ/mol per atom)

### K2Si4O9
Space group P-1 (No. 2), 30 atoms in the conventional cell
Cell: a = 4.904 Å, b = 8.307 Å, c = 12.055 Å, α = 71.01 °, β = 89.81 °, γ = 89.10 °
K ×2 at 0.7433 0.5862 0.3478
K ×2 at 0.2358 0.9359 0.1394
Si ×2 at 0.7147 0.1831 0.5540
Si ×2 at 0.2035 0.4415 0.1459
Si ×2 at 0.2078 0.1987 0.3990
Si ×2 at 0.7042 0.6706 0.0628
O ×2 at 0.7134 0.6498 0.7185
O ×2 at 0.8971 0.2291 0.4331
O ×2 at 0.3895 0.6055 0.0909
O ×2 at 0.3991 0.2067 0.5052
O ×2 at 0.7590 0.6941 0.9236
O ×2 at 0.8897 0.5051 0.1403
O ×2 at 0.2388 0.0202 0.3742
O ×2 at 0.7667 0.2977 0.6313
O ×2 at 0.2497 0.1641 0.9062
Volume 232.1 Å³ per formula unit, formation energy -4345 kJ/mol

---

### K3SmSi2O7
Space group P6_3/mcm (No. 193), 78 atoms in the conventional cell
Cell: a = 9.943 Å, c = 14.455 Å
K ×12 at 0.6693 0.6693 0.9108
K ×4 at 0.6667 0.3333 0.7500
K ×2 at 0.0000 0.0000 0.0000
Sm ×2 at 0.0000 0.0000 0.7500
Sm ×4 at 0.6667 0.3333 0.0000
Si ×12 at 0.3406 0.3406 0.8566
O ×24 at 0.3214 0.8459 0.0935
O ×12 at 0.1779 0.1779 0.8548
O ×6 at 0.4033 0.4033 0.7500
Volume 206.3 Å³ per formula unit, formation energy -3782 kJ/mol

---

### K2SnSi3O10
Space group P2_12_12_1 (No. 19), 64 atoms in the conventional cell
Cell: a = 7.098 Å, b = 9.796 Å, c = 13.033 Å
K ×4 at 0.8476 0.8050 0.6427
K ×4 at 0.2795 0.5477 0.0791
Si ×4 at 0.0001 0.8138 0.1703
Si ×4 at 0.2693 0.9778 0.0514
Si ×4 at 0.4168 0.3551 0.3361
Sn ×4 at 0.7401 0.5381 0.2051
O ×4 at 0.7538 0.5891 0.3580
O ×4 at 0.9678 0.6524 0.1752
O ×4 at 0.7204 0.4621 0.0593
O ×4 at 0.4983 0.4297 0.2356
O ×4 at 0.9010 0.3698 0.2274
O ×4 at 0.5571 0.6931 0.1729
O ×4 at 0.8041 0.8968 0.1477
O ×4 at 0.4874 0.9207 0.0602
O ×4 at 0.1370 0.8436 0.0724
O ×4 at 0.0197 0.2692 0.0671
Volume 226.6 Å³ per formula unit, formation energy -3815 kJ/mol